Crystal structures of PbAl2Se4 (calculated, ±1.1 kcal/mol)

A) Pm, 178.7 Å³ per formula unit, energy above the lowest 0.8 kcal/mol; a = 6.169 Å, b = 10.706 Å, c = 6.185 Å, β = 119.0 °
   Al: 4 Se at 2.34–2.43 Å
   Pb: 8 Se at 3.15–3.23 Å
   Se: 2 Al at 2.34–2.43 Å, 2 Pb at 3.15–3.23 Å
B) Cccm, 177.9 Å³ per formula unit, energy above the lowest 0.0 kcal/mol; a = 6.184 Å, b = 10.708 Å, c = 10.748 Å
   Al: 4 Se at 2.37–2.42 Å
   Pb: 8 Se at 3.17–3.21 Å
   Se: 2 Al at 2.37–2.42 Å, 2 Pb at 3.17–3.21 Å


Crystal structures of PbBi3WClO8 (±2 kcal/mol)

A) Cm, 216.7 Å³ per formula unit, energy above the lowest 0.0 kcal/mol; a = 5.505 Å, b = 5.466 Å, c = 14.400 Å, β = 90.0 °
   Bi: 4 to 5 O at 2.17–2.65 Å, 0 to 4 Cl at 3.15–3.28 Å
   Pb: 4 O at 2.33–2.35 Å, 4 Cl at 3.45–3.48 Å
   W: 6 O at 1.79–2.11 Å
   Cl: 4 Bi at 3.15–3.28 Å, 4 Pb at 3.45–3.48 Å
   O: 0 to 4 Bi at 2.17–2.65 Å, 0 to 2 Pb at 2.33–2.35 Å, 0 to 2 W at 1.79–2.11 Å

B) Cm, 215.7 Å³ per formula unit, energy above the lowest 0.3 kcal/mol; a = 5.511 Å, b = 5.463 Å, c = 14.328 Å, β = 90.5 °
   Bi: 4 to 7 O at 2.16–2.91 Å, 0 to 4 Cl at 3.22–3.34 Å
   Pb: 7 O at 2.38–2.93 Å
   W: 6 O at 1.79–2.10 Å
   Cl: 4 Bi at 3.22–3.34 Å
   O: 0 to 2 W at 1.79–2.10 Å, 0 to 4 Bi at 2.16–2.91 Å, 0 to 3 Pb at 2.38–2.93 Å


Crystal structures of PbBrCl (±7 meV/atom)

1) P4/nmm, 80.5 Å³ per formula unit, relative energy 46 meV/atom; a = 4.545 Å, c = 7.792 Å; origin choice 2
   Pb (0.750, 0.750, 0.765): 4 Cl at 2.92 Å, 5 Br at 3.15–3.36 Å
   Br (0.250, 0.250, 0.639): 5 Pb at 3.15–3.36 Å
   Cl (0.250, 0.750, 0.000): 4 Pb at 2.92 Å

2) Pnma, 79.9 Å³ per formula unit, relative energy 0 meV/atom; a = 7.708 Å, b = 4.545 Å, c = 9.124 Å
   Pb (0.250, 0.250, 0.400): 4 Cl at 2.87–3.14 Å, 5 Br at 2.99–3.55 Å
   Br (0.972, 0.750, 0.332): 5 Pb at 2.99–3.55 Å
   Cl (0.859, 0.750, 0.931): 4 Pb at 2.87–3.14 Å


Crystal structures of PbCl2 (±1.9 kJ/mol)

A) Pnma, 76.2 Å³ per formula unit, energy above the lowest 0.0 kJ/mol
   Pb: 7 Cl at 2.81–3.07 Å
   Cl: 3 Pb at 2.81–3.03 Å
   Cl: 4 Pb at 2.86–3.07 Å

B) Pnma, 77.7 Å³ per formula unit, energy above the lowest 4.7 kJ/mol
   Pb: 8 Cl at 2.86–3.21 Å
   Cl: 4 Pb at 2.89–3.21 Å
   Cl: 4 Pb at 2.86–3.08 Å

C) P4_2/mnm, 97.6 Å³ per formula unit, energy above the lowest 21.7 kJ/mol
   Pb: 6 Cl at 2.85–2.88 Å
   Cl: 3 Pb at 2.85–2.88 Å